## Relaxed crystal structures (computed, from a machine-learned potential, ±3 kJ/mol per atom)

### CeNdI4
Space group C2/c (No. 15), 24 atoms in the conventional cell
Cell: a = 10.101 Å, b = 14.636 Å, c = 7.317 Å, β = 123.97 °
Ce ×4 at 0.5000 0.9996 0.7500; neighbours 8 I at 3.26–3.35 Å
Nd ×4 at 0.5000 0.6347 0.7500; neighbours 8 I at 3.32–3.46 Å
I ×8 at 0.3041 0.5626 0.2313; neighbours 2 Ce at 3.26–3.28 Å, 2 Nd at 3.32–3.46 Å
I ×8 at 0.8795 0.6776 0.9098; neighbours 2 Ce at 3.32–3.35 Å, 2 Nd at 3.38–3.44 Å
Volume 224.3 Å³ per formula unit, formation energy -898 kJ/mol

### CeI4O13
Space group P2_1/c (No. 14), 72 atoms in the conventional cell
Cell: a = 7.777 Å, b = 14.889 Å, c = 11.513 Å, β = 124.44 °
Ce ×4 at 0.1003 0.7411 0.6279; neighbours 8 O at 2.21–2.65 Å
I ×4 at 0.6058 0.6200 0.3733; neighbours 3 O at 1.80–1.82 Å
I ×4 at 0.0691 0.9258 0.8344; neighbours 3 O at 1.80–1.82 Å
I ×4 at 0.2315 0.5818 0.9352; neighbours 3 O at 1.80–1.83 Å
I ×4 at 0.6513 0.8802 0.2892; neighbours 3 O at 1.78–1.82 Å
O ×4 at 0.5693 0.5043 0.3983; neighbours 1 I at 1.80 Å
O ×4 at 0.8030 0.6462 0.5571; neighbours 1 I at 1.82 Å, 1 Ce at 2.42 Å
O ×4 at 0.3798 0.6692 0.3574; neighbours 1 I at 1.82 Å, 1 Ce at 2.65 Å
O ×4 at 0.8343 0.9875 0.7768; neighbours 1 I at 1.80 Å
O ×4 at 0.0612 0.8556 0.9593; neighbours 1 I at 1.81 Å, 1 Ce at 2.29 Å
O ×4 at 0.9544 0.8459 0.6895; neighbours 1 I at 1.82 Å, 1 Ce at 2.27 Å
O ×4 at 0.9796 0.5313 0.8641; neighbours 1 I at 1.80 Å
O ×4 at 0.2584 0.6417 0.0832; neighbours 1 I at 1.83 Å, 1 Ce at 2.35 Å
O ×4 at 0.1415 0.6779 0.8185; neighbours 1 I at 1.81 Å, 1 Ce at 2.24 Å
O ×4 at 0.6215 0.9518 0.4011; neighbours 1 I at 1.78 Å
O ×4 at 0.4143 0.8154 0.2190; neighbours 1 I at 1.82 Å, 1 Ce at 2.21 Å
O ×4 at 0.8200 0.7937 0.4129; neighbours 1 I at 1.82 Å, 1 Ce at 2.32 Å
O ×4 at 0.5802 0.7147 0.0859
Volume 274.8 Å³ per formula unit, formation energy -1264 kJ/mol

### CeI3O9
Space group P2_1/c (No. 14), 52 atoms in the conventional cell
Cell: a = 8.850 Å, b = 5.904 Å, c = 16.742 Å, β = 114.66 °
Ce ×4 at 0.1379 0.7650 0.0989; neighbours 9 O at 2.42–2.76 Å
I ×4 at 0.4155 0.0923 0.3009; neighbours 3 O at 1.81–1.83 Å
I ×4 at 0.3604 0.1377 0.0234; neighbours 4 O at 1.81–2.34 Å, 1 I at 3.31 Å
I ×4 at 0.9294 0.3141 0.1513; neighbours 3 O at 1.81 Å
O ×4 at 0.3411 0.8158 0.2552; neighbours 1 I at 1.81 Å, 1 Ce at 2.50 Å
O ×4 at 0.3315 0.0942 0.3824; neighbours 1 I at 1.81 Å
O ×4 at 0.6280 0.9995 0.3675; neighbours 1 I at 1.83 Å, 1 Ce at 2.47 Å
O ×4 at 0.4077 0.9714 0.1217; neighbours 1 I at 1.81 Å, 1 Ce at 2.56 Å
O ×4 at 0.3597 0.9111 0.9482; neighbours 2 I at 1.83–2.34 Å
O ×4 at 0.1367 0.0952 0.9931; neighbours 1 I at 1.84 Å, 2 Ce at 2.42–2.63 Å
O ×4 at 0.0624 0.5506 0.2072; neighbours 1 I at 1.81 Å, 1 Ce at 2.52 Å
O ×4 at 0.0931 0.1084 0.1705; neighbours 1 I at 1.81 Å, 1 Ce at 2.47 Å
O ×4 at 0.9083 0.4167 0.0445; neighbours 1 I at 1.82 Å, 2 Ce at 2.50–2.76 Å
Volume 198.7 Å³ per formula unit, formation energy -1396 kJ/mol

### CeI4O12
Space group P4_2/n (No. 86), 34 atoms in the conventional cell, origin choice 2
Cell: a = 9.865 Å, c = 5.283 Å
Ce ×2 at 0.2500 0.2500 0.7500; neighbours 8 O at 2.32–2.35 Å
I ×8 at 0.2514 0.5267 0.2849; neighbours 3 O at 1.79–1.83 Å
O ×8 at 0.3222 0.4048 0.0599; neighbours 1 I at 1.83 Å, 1 Ce at 2.35 Å
O ×8 at 0.3303 0.4446 0.5550; neighbours 1 I at 1.82 Å, 1 Ce at 2.32 Å
O ×8 at 0.8721 0.1602 0.7523; neighbours 1 I at 1.79 Å
Volume 257.1 Å³ per formula unit, formation energy -1510 kJ/mol

## Relaxed crystal structure (±0.03 eV/atom)

CeV2IO9
Space group Pbcm (No. 57), 52 atoms in the conventional cell
Cell: a = 7.016 Å, b = 14.487 Å, c = 7.235 Å
Ce ×4; neighbours 9 O at 2.40–2.66 Å
V ×4; neighbours 5 O at 1.66–1.93 Å
V ×4; neighbours 5 O at 1.64–2.02 Å
I ×4; neighbours 3 O at 1.78–1.82 Å
O ×8; neighbours 1 I at 1.82 Å, 2 Ce at 2.48–2.66 Å
O ×4; neighbours 1 I at 1.78 Å, 1 Ce at 2.40 Å
O ×8; neighbours 1 V at 1.66 Å, 1 Ce at 2.53 Å
O ×4; neighbours 3 V at 1.92–2.02 Å
O ×4; neighbours 3 V at 1.92 Å
O ×4; neighbours 1 V at 1.64 Å, 1 Ce at 2.41 Å
O ×4; neighbours 1 V at 1.65 Å, 1 Ce at 2.53 Å
Volume 183.9 Å³ per formula unit, formation energy -2.195 eV/atom